Crystal structures (calculated, ±0.05 eV/atom)

RbPuP2S7
Space group P2_1/c (No. 14), 44 atoms in the conventional cell
Cell: a = 9.750 Å, b = 12.333 Å, c = 8.989 Å, β = 90.53 °
Rb ×4 at 0.1047 0.8037 0.6331; neighbours 9 S at 3.29–3.88 Å
Pu ×4 at 0.3586 0.3580 0.1057; neighbours 8 S at 2.85–3.03 Å
P ×4 at 0.3163 0.5362 0.8010; neighbours 4 S at 2.01–2.12 Å
P ×4 at 0.7711 0.8983 0.0236; neighbours 4 S at 2.00–2.12 Å
S ×4 at 0.4850 0.0586 0.3210; neighbours 1 P at 2.02 Å, 2 Pu at 2.98–3.03 Å
S ×4 at 0.3540 0.8072 0.3542; neighbours 1 P at 2.02 Å, 1 Pu at 2.89 Å, 2 Rb at 3.41–3.51 Å
S ×4 at 0.5874 0.6680 0.5747; neighbours 1 P at 2.03 Å, 2 Pu at 2.90–2.93 Å
S ×4 at 0.2544 0.9470 0.0759; neighbours 2 P at 2.12 Å, 1 Rb at 3.46 Å
S ×4 at 0.1322 0.4421 0.2883; neighbours 1 P at 2.00 Å, 1 Pu at 2.95 Å, 2 Rb at 3.44–3.88 Å
S ×4 at 0.8637 0.7069 0.3871; neighbours 1 P at 2.01 Å, 1 Pu at 2.86 Å, 2 Rb at 3.29–3.43 Å
S ×4 at 0.1665 0.4750 0.9277; neighbours 1 P at 2.01 Å, 1 Pu at 2.85 Å, 2 Rb at 3.35–3.42 Å
Volume 270.2 Å³ per formula unit, formation energy −1.035 eV/atom

Rb3P11
Space group P-1 (No. 2), 28 atoms in the conventional cell
Cell: a = 3.423 Å, b = 6.507 Å, c = 30.147 Å, α = 85.99 °, β = 87.20 °, γ = 74.89 °
Rb ×2 at 0.5811 0.9755 0.8529; neighbours 11 P at 3.37–4.05 Å, 2 Rb at 3.42 Å
Rb ×2 at 0.3073 0.6892 0.6851; neighbours 10 P at 3.26–4.04 Å, 4 Rb at 3.42–4.93 Å
Rb ×2 at 0.6204 0.7420 0.5431; neighbours 7 P at 3.36–3.48 Å, 9 Rb at 3.42–5.34 Å
P ×2 at 0.8305 0.3318 0.0085; neighbours 4 P at 2.27–2.47 Å
P ×2 at 0.5663 0.8924 0.9718; neighbours 3 P at 2.23–2.27 Å, 1 Rb at 3.59 Å
P ×2 at 0.2631 0.5467 0.9170; neighbours 3 P at 2.22–2.41 Å, 2 Rb at 3.64 Å
P ×2 at 0.2861 0.6184 0.7958; neighbours 2 P at 2.22 Å, 3 Rb at 3.33–3.38 Å
P ×2 at 0.8702 0.3229 0.9267; neighbours 3 P at 2.22–2.47 Å, 2 Rb at 3.62–3.65 Å
P ×2 at 0.8950 0.3941 0.8012; neighbours 3 P at 2.22–2.27 Å, 3 Rb at 3.43–4.05 Å
P ×2 at 0.9831 0.2813 0.7310; neighbours 3 P at 2.21–2.27 Å, 3 Rb at 3.30–4.04 Å
P ×2 at 0.5935 0.0573 0.7333; neighbours 2 P at 2.21 Å, 3 Rb at 3.26–3.61 Å
P ×2 at 0.0530 0.3147 0.6162; neighbours 3 P at 2.18–2.21 Å, 3 Rb at 3.48–3.70 Å
P ×2 at 0.8802 0.2069 0.5547; neighbours 2 P at 2.19–2.22 Å, 5 Rb at 3.36–3.43 Å
P ×2 at 0.6663 0.0953 0.6206; neighbours 3 P at 2.18–2.22 Å, 3 Rb at 3.43–3.61 Å
Volume 323.1 Å³ per formula unit, formation energy −0.183 eV/atom

RbP
Space group Fm-3m (No. 225), 8 atoms in the conventional cell
Cell: a = 6.872 Å
Rb ×4 at 0.0000 0.5000 0.5000; neighbours 6 P at 3.44 Å, 12 Rb at 4.86 Å
P ×4 at 0.0000 0.5000 0.0000; neighbours 6 Rb at 3.44 Å
Volume 81.1 Å³ per formula unit, formation energy 0.600 eV/atom
Same arrangement of atoms: KB, HfB, ZrZn, PuSb

RbP15
Space group P-1 (No. 2), 32 atoms in the conventional cell
Cell: a = 7.150 Å, b = 9.135 Å, c = 12.153 Å, α = 89.27 °, β = 78.41 °, γ = 71.85 °
Rb ×2 at 0.2175 0.7899 0.9971; neighbours 9 P at 3.40–3.89 Å, 1 Rb at 4.11 Å
P ×2 at 0.0193 0.5712 0.1876; neighbours 3 P at 2.18–2.22 Å, 1 Rb at 3.42 Å
P ×2 at 0.2874 0.1180 0.8121; neighbours 3 P at 2.19–2.23 Å, 2 Rb at 3.73–3.82 Å
P ×2 at 0.1105 0.2318 0.6885; neighbours 3 P at 2.20–2.29 Å
P ×2 at 0.3386 0.3093 0.5600; neighbours 3 P at 2.20–2.29 Å
P ×2 at 0.2080 0.4159 0.2885; neighbours 3 P at 2.18–2.24 Å
P ×2 at 0.0142 0.6561 0.5829; neighbours 3 P at 2.19–2.24 Å
P ×2 at 0.5159 0.7338 0.1928; neighbours 3 P at 2.22–2.29 Å, 1 Rb at 3.44 Å
P ×2 at 0.3121 0.0157 0.4176; neighbours 3 P at 2.19–2.24 Å
P ×2 at 0.3075 0.5413 0.6243; neighbours 3 P at 2.19–2.22 Å
P ×2 at 0.0249 0.1053 0.3584; neighbours 3 P at 2.15–2.22 Å
P ×2 at 0.7503 0.4966 0.1928; neighbours 3 P at 2.22–2.29 Å, 1 Rb at 3.43 Å
P ×2 at 0.6175 0.2306 0.6243; neighbours 3 P at 2.19–2.22 Å
P ×2 at 0.5296 0.0929 0.2897; neighbours 3 P at 2.19–2.24 Å, 1 Rb at 3.89 Å
P ×2 at 0.1116 0.1013 0.1782; neighbours 2 P at 2.14 Å, 2 Rb at 3.40 Å
P ×2 at 0.3392 0.2098 0.1697; neighbours 3 P at 2.14–2.23 Å, 1 Rb at 3.40 Å
Volume 368.9 Å³ per formula unit, formation energy −0.114 eV/atom

Rb3P11
Space group Pbcn (No. 60), 56 atoms in the conventional cell
Cell: a = 10.576 Å, b = 14.547 Å, c = 10.345 Å
Rb ×4 at 0.0000 0.3037 0.2500; neighbours 9 P at 3.38–3.94 Å, 6 Rb at 4.59–5.20 Å
Rb ×8 at 0.2245 0.9864 0.9231; neighbours 9 P at 3.39–3.99 Å, 6 Rb at 4.59–5.20 Å
P ×4 at 0.0000 0.5371 0.2500; neighbours 2 P at 2.17 Å, 3 Rb at 3.40–3.44 Å
P ×8 at 0.5198 0.6580 0.5034; neighbours 2 P at 2.16 Å, 3 Rb at 3.38–3.43 Å
P ×8 at 0.3211 0.7610 0.7360; neighbours 3 P at 2.24 Å, 2 Rb at 3.53–3.94 Å
P ×8 at 0.4015 0.7874 0.9333; neighbours 3 P at 2.16–2.24 Å, 2 Rb at 3.45 Å
P ×8 at 0.4241 0.8641 0.6134; neighbours 3 P at 2.17–2.25 Å, 2 Rb at 3.61–3.94 Å
P ×8 at 0.4200 0.6298 0.6815; neighbours 3 P at 2.16–2.25 Å, 3 Rb at 3.51–3.99 Å
Volume 397.9 Å³ per formula unit, formation energy −0.352 eV/atom

RbRh2P2
Space group I4/mmm (No. 139), 10 atoms in the conventional cell
Cell: a = 3.889 Å, c = 13.494 Å
Rb ×2 at 0.0000 0.0000 0.0000; neighbours 8 P at 3.46 Å, 4 Rb at 3.89 Å, 8 Rh at 3.89 Å
P ×4 at 0.5000 0.5000 0.8446; neighbours 4 Rh at 2.33 Å, 4 Rb at 3.46 Å
Rh ×4 at 0.5000 0.0000 0.7500; neighbours 4 P at 2.33 Å, 4 Rh at 2.75 Å, 4 Rb at 3.89 Å
Volume 102.1 Å³ per formula unit, formation energy −0.708 eV/atom

RbRu2P2
Space group I4/mmm (No. 139), 10 atoms in the conventional cell
Cell: a = 4.011 Å, c = 12.932 Å
Rb ×2 at 0.0000 0.0000 0.0000; neighbours 8 P at 3.53 Å, 8 Ru at 3.80 Å, 4 Rb at 4.01 Å
P ×4 at 0.0000 0.0000 0.3374; neighbours 4 Ru at 2.30 Å, 4 Rb at 3.53 Å
Ru ×4 at 0.0000 0.5000 0.2500; neighbours 4 P at 2.30 Å, 4 Ru at 2.84 Å, 4 Rb at 3.80 Å
Volume 104.0 Å³ per formula unit, formation energy −0.566 eV/atom
Same arrangement of atoms: BaOs2P2

RbPS3
Space group Immm (No. 71), 20 atoms in the conventional cell
Cell: a = 6.909 Å, b = 8.365 Å, c = 9.171 Å
Rb ×4 at 0.0000 0.7379 0.0000; neighbours 10 S at 3.48–3.63 Å
P ×4 at 0.5000 0.5000 0.8400; neighbours 4 S at 1.97–2.14 Å
S ×4 at 0.5000 0.3145 0.0000; neighbours 2 P at 2.14 Å, 2 Rb at 3.48 Å
S ×8 at 0.2553 0.5000 0.7299; neighbours 1 P at 1.97 Å, 4 Rb at 3.48–3.63 Å
Volume 132.5 Å³ per formula unit, formation energy −0.818 eV/atom

---

Crystal structures (±0.9 kcal/mol per atom)

### Rb3PS4
Space group Pnma (No. 62), 32 atoms in the conventional cell
Cell: a = 9.204 Å, b = 10.856 Å, c = 9.223 Å
Rb ×4 at 0.6540 0.2500 0.0886; neighbours 9 S at 3.25–4.12 Å
Rb ×8 at 0.4579 0.0405 0.7050; neighbours 8 S at 3.25–4.17 Å
P ×4 at 0.7236 0.2500 0.5200; neighbours 4 S at 2.04 Å
S ×4 at 0.7079 0.2500 0.7408; neighbours 1 P at 2.04 Å, 5 Rb at 3.25–3.27 Å
S ×8 at 0.1695 0.5945 0.5441; neighbours 1 P at 2.04 Å, 7 Rb at 3.36–4.17 Å
S ×4 at 0.4805 0.7500 0.5700; neighbours 1 P at 2.05 Å, 6 Rb at 3.37–3.45 Å
Volume 230.4 Å³ per formula unit, formation energy -222 kcal/mol

---

### Rb2PS3
Space group P2_1/c (No. 14), 48 atoms in the conventional cell
Cell: a = 13.423 Å, b = 12.175 Å, c = 8.650 Å, β = 92.39 °
Rb ×4 at 0.6005 0.2712 0.2890; neighbours 7 S at 3.29–3.71 Å
Rb ×4 at 0.6738 0.5680 0.6580; neighbours 7 S at 3.27–3.58 Å
Rb ×4 at 0.0678 0.6861 0.8767; neighbours 8 S at 3.35–3.76 Å
Rb ×4 at 0.7902 0.8728 0.7290; neighbours 8 S at 3.22–4.18 Å
P ×4 at 0.9316 0.5018 0.5710; neighbours 3 S at 2.01–2.03 Å, 1 P at 2.25 Å
P ×4 at 0.5692 0.9648 0.5596; neighbours 3 S at 2.03 Å, 1 P at 2.26 Å
S ×4 at 0.5861 0.6888 0.9738; neighbours 1 P at 2.03 Å, 6 Rb at 3.35–4.18 Å
S ×4 at 0.5458 0.9612 0.7894; neighbours 1 P at 2.03 Å, 5 Rb at 3.27–3.58 Å
S ×4 at 0.6830 0.4348 0.0048; neighbours 1 P at 2.03 Å, 5 Rb at 3.29–3.76 Å
S ×4 at 0.1737 0.5902 0.5444; neighbours 1 P at 2.03 Å, 5 Rb at 3.32–3.71 Å
S ×4 at 0.0314 0.9413 0.7185; neighbours 1 P at 2.01 Å, 4 Rb at 3.35–3.42 Å
S ×4 at 0.8957 0.6636 0.5765; neighbours 1 P at 2.03 Å, 5 Rb at 3.22–3.46 Å
Volume 176.5 Å³ per formula unit, formation energy -156 kcal/mol

---

### Rb5ThP3S12
Space group P2_1/c (No. 14), 84 atoms in the conventional cell
Cell: a = 13.117 Å, b = 9.827 Å, c = 18.125 Å, β = 101.12 °
Rb ×4 at 0.7982 0.1555 0.2213; neighbours 10 S at 3.32–4.16 Å
Rb ×4 at 0.5280 0.6761 0.6253; neighbours 10 S at 3.34–4.19 Å
Rb ×4 at 0.8458 0.8867 0.6909; neighbours 9 S at 3.14–4.05 Å
Rb ×4 at 0.8561 0.6410 0.9512; neighbours 10 S at 3.30–4.14 Å
Rb ×4 at 0.5153 0.6147 0.8730; neighbours 9 S at 3.24–4.10 Å
Th ×4 at 0.8148 0.1023 0.9651; neighbours 9 S at 2.86–3.24 Å
P ×4 at 0.9695 0.5932 0.6342; neighbours 4 S at 1.99–2.07 Å
P ×4 at 0.6441 0.6045 0.3191; neighbours 4 S at 2.01–2.07 Å
P ×4 at 0.7112 0.1279 0.5204; neighbours 4 S at 2.00–2.05 Å
S ×4 at 0.3576 0.8041 0.9541; neighbours 1 P at 2.05 Å, 1 Th at 3.06 Å, 3 Rb at 3.33–3.46 Å
S ×4 at 0.6548 0.5493 0.0484; neighbours 1 P at 2.00 Å, 5 Rb at 3.29–3.59 Å
S ×4 at 0.9793 0.5972 0.7448; neighbours 1 P at 1.99 Å, 4 Rb at 3.14–3.76 Å
S ×4 at 0.3449 0.3981 0.5659; neighbours 1 P at 2.06 Å, 1 Th at 2.88 Å, 4 Rb at 3.40–4.19 Å
S ×4 at 0.8646 0.1584 0.5679; neighbours 1 P at 2.05 Å, 1 Th at 2.99 Å, 4 Rb at 3.52–3.75 Å
S ×4 at 0.8172 0.9010 0.0811; neighbours 1 P at 2.04 Å, 1 Th at 2.88 Å, 4 Rb at 3.44–4.10 Å
S ×4 at 0.4944 0.9062 0.7668; neighbours 1 P at 2.01 Å, 5 Rb at 3.24–3.93 Å
S ×4 at 0.7044 0.3550 0.9069; neighbours 1 P at 2.05 Å, 1 Th at 2.96 Å, 4 Rb at 3.45–3.80 Å
S ×4 at 0.7277 0.4317 0.3047; neighbours 1 P at 2.07 Å, 1 Th at 2.93 Å, 4 Rb at 3.32–4.10 Å
S ×4 at 0.0441 0.7604 0.6018; neighbours 1 P at 2.05 Å, 1 Th at 2.86 Å, 4 Rb at 3.45–4.14 Å
S ×4 at 0.2909 0.2237 0.7117; neighbours 1 P at 2.02 Å, 5 Rb at 3.18–4.16 Å
S ×4 at 0.0291 0.0740 0.0880; neighbours 1 P at 2.07 Å, 2 Th at 2.98–3.24 Å, 2 Rb at 3.32–4.05 Å
Volume 573.1 Å³ per formula unit, formation energy -588 kcal/mol

---

### RbTiPS5
Space group C2/m (No. 12), 64 atoms in the conventional cell
Cell: a = 18.022 Å, b = 7.044 Å, c = 15.221 Å, β = 124.28 °
Rb ×4 at 0.3387 0.0000 0.1376; neighbours 10 S at 3.32–4.05 Å
Rb ×4 at 0.8003 0.5000 0.6451; neighbours 10 S at 3.31–4.19 Å
Ti ×4 at 0.0000 0.7241 0.0000; neighbours 6 S at 2.30–2.59 Å
Ti ×4 at 0.5000 0.2783 0.5000; neighbours 6 S at 2.28–2.61 Å
P ×4 at 0.6725 0.0000 0.5975; neighbours 4 S at 1.96–2.09 Å
P ×4 at 0.4245 0.5000 0.1026; neighbours 4 S at 1.96–2.09 Å
S ×4 at 0.3245 0.5000 0.1197; neighbours 1 P at 1.96 Å, 3 Rb at 3.32–3.53 Å
S ×8 at 0.6507 0.2344 0.6605; neighbours 1 P at 2.06 Å, 1 Ti at 2.44 Å, 2 Rb at 3.40 Å
S ×4 at 0.5242 0.5000 0.4091; neighbours 2 Ti at 2.28 Å, 1 Rb at 4.19 Å
S ×4 at 0.5583 0.0000 0.4415; neighbours 1 P at 2.09 Å, 2 Ti at 2.61 Å, 2 Rb at 3.46–4.05 Å
S ×4 at 0.8868 0.0000 0.9452; neighbours 1 P at 2.09 Å, 2 Ti at 2.59 Å, 1 Rb at 3.51 Å
S ×8 at 0.5057 0.2647 0.1620; neighbours 1 P at 2.05 Å, 1 Ti at 2.43 Å, 2 Rb at 3.38–3.57 Å
S ×4 at 0.8886 0.5000 0.9107; neighbours 2 Ti at 2.30 Å, 2 Rb at 3.41–4.03 Å
S ×4 at 0.7883 0.0000 0.6137; neighbours 1 P at 1.96 Å, 3 Rb at 3.31–3.54 Å
Volume 199.6 Å³ per formula unit, formation energy -197 kcal/mol